Relaxed crystal structures (calculated, machine-learned potential, ±5 kJ/mol per atom)

### CsNb3SBr7
Space group P2_1/c (No. 14), 48 atoms in the conventional cell
Cell: a = 9.849 Å, b = 18.721 Å, c = 7.043 Å, β = 98.22 °
Cs ×4; neighbours 12 Br at 3.53–3.92 Å
Nb ×4; neighbours 2 S at 2.46–2.62 Å, 4 Br at 2.58–2.75 Å, 2 Nb at 2.86–2.89 Å
Nb ×4; neighbours 2 S at 2.46–2.62 Å, 4 Br at 2.58–2.76 Å, 2 Nb at 2.86–2.90 Å
Nb ×4; neighbours 1 S at 2.38 Å, 5 Br at 2.56–2.71 Å, 2 Nb at 2.89 Å
S ×4; neighbours 5 Nb at 2.38–2.62 Å
Br ×4; neighbours 2 Nb at 2.70 Å, 2 Cs at 3.71–3.73 Å
Br ×4; neighbours 2 Nb at 2.58 Å, 1 Cs at 3.78 Å
Br ×4; neighbours 2 Nb at 2.57–2.59 Å, 2 Cs at 3.77–3.84 Å
Br ×4; neighbours 1 Nb at 2.71 Å, 3 Cs at 3.53–3.92 Å
Br ×4; neighbours 2 Nb at 2.56–2.60 Å, 2 Cs at 3.81 Å
Br ×4; neighbours 2 Nb at 2.63 Å, 1 Cs at 3.80 Å
Br ×4; neighbours 2 Nb at 2.75 Å, 1 Cs at 3.64 Å
Volume 321.3 Å³ per formula unit, formation energy -1521 kJ/mol

### Ba2NF
Space group I4_1/amd (No. 141), 16 atoms in the conventional cell
Cell: a = 5.648 Å, c = 11.422 Å
Ba ×8; neighbours 3 N at 2.66–2.83 Å, 3 F at 2.83–3.05 Å
N ×4; neighbours 6 Ba at 2.66–2.83 Å
F ×4; neighbours 6 Ba at 2.83–3.05 Å
Volume 91.1 Å³ per formula unit, formation energy -724 kJ/mol

### SiO2
Space group I-4m2 (No. 119), 30 atoms in the conventional cell
Cell: a = 7.167 Å, c = 12.082 Å
Si ×2; neighbours 4 O at 1.61 Å
Si ×8; neighbours 4 O at 1.60–1.62 Å
O ×8; neighbours 2 Si at 1.61 Å
O ×4; neighbours 2 Si at 1.61 Å
O ×8; neighbours 2 Si at 1.60 Å
Volume 62.1 Å³ per formula unit, formation energy -905 kJ/mol

### Pr2Ni2Cd
Space group P4/mbm (No. 127), 10 atoms in the conventional cell
Cell: a = 7.500 Å, c = 3.775 Å
Pr ×4; neighbours 6 Ni at 2.87–2.95 Å, 4 Cd at 3.35 Å, 7 Pr at 3.75–3.91 Å
Cd ×2; neighbours 4 Ni at 2.99 Å, 8 Pr at 3.35 Å
Ni ×4; neighbours 1 Ni at 2.52 Å, 6 Pr at 2.87–2.95 Å, 2 Cd at 2.99 Å
Volume 106.2 Å³ per formula unit, formation energy -187 kJ/mol